Crystal structure (computed, ±0.7 kcal/mol per atom)

### Co2OF3
Space group P-1 (No. 2), 24 atoms in the conventional cell
Cell: a = 5.533 Å, b = 5.589 Å, c = 9.744 Å, α = 101.78 °, β = 97.63 °, γ = 113.00 °
Co ×2 at 0.6211 0.6260 0.7510; neighbours 4 F at 2.01–2.09 Å, 2 O at 2.03 Å
Co ×2 at 0.7631 0.2226 0.9808; neighbours 1 O at 1.74 Å, 5 F at 2.01 Å
Co ×1 at 0.5000 0.0000 0.5000; neighbours 2 O at 2.01 Å, 4 F at 2.03 Å
Co ×1 at 0.0000 0.5000 0.5000; neighbours 6 F at 1.95–2.03 Å
Co ×2 at 0.1419 0.1369 0.7457; neighbours 2 O at 1.76–1.99 Å, 4 F at 2.01–2.08 Å
O ×2 at 0.4087 0.2203 0.6577; neighbours 3 Co at 1.76–2.03 Å
O ×2 at 0.8443 0.0308 0.8469; neighbours 3 Co at 1.74–2.04 Å
F ×2 at 0.3996 0.6960 0.5972; neighbours 3 Co at 2.01–2.04 Å
F ×2 at 0.3137 0.5408 0.8620; neighbours 3 Co at 2.01–2.09 Å
F ×2 at 0.9338 0.7360 0.6518; neighbours 3 Co at 1.95–2.04 Å
F ×2 at 0.3574 0.0514 0.9061; neighbours 3 Co at 2.02–2.08 Å
F ×2 at 0.8517 0.5483 0.9032; neighbours 3 Co at 2.02–2.05 Å
F ×2 at 0.8965 0.2098 0.6046; neighbours 3 Co at 2.02–2.03 Å
Volume 66.0 Å³ per formula unit, formation energy -263 kcal/mol